Relaxed crystal structure (calculated, ±5 kJ/mol per atom)

Na15Os7N19
Space group P1 (No. 1), 82 atoms in the conventional cell
Cell: a = 6.221 Å, b = 11.385 Å, c = 17.398 Å, α = 88.79 °, β = 83.07 °, γ = 79.21 °
Na: neighbours 4 to 6 N at 2.23–3.11 Å
Os: neighbours 4 N at 1.73–2.10 Å, 0 to 1 Os at 2.66–2.68 Å
N: neighbours 1 to 2 Os at 1.73–2.10 Å, 2 to 6 Na at 2.23–3.11 Å
Volume 600.8 Å³ per formula unit, formation energy 650 kJ/mol

Relaxed crystal structures (±3 kJ/mol per atom)

### KBaPrBiO6
Space group P4_2/mmc (No. 131), 20 atoms in the conventional cell
Cell: a = 6.036 Å, c = 8.535 Å
K ×2 at 0.0000 0.0000 0.7500; neighbours 12 O at 3.02–3.07 Å
Ba ×2 at 0.5000 0.5000 0.2500; neighbours 12 O at 2.96–3.02 Å
Pr ×2 at 0.0000 0.5000 0.5000; neighbours 6 O at 2.19 Å
Bi ×2 at 0.0000 0.5000 0.0000; neighbours 6 O at 2.08 Å
O ×8 at 0.7350 0.7470 0.5000; neighbours 1 Bi at 2.08 Å, 1 Pr at 2.19 Å, 2 Ba at 2.96 Å, 2 K at 3.07 Å
O ×4 at 0.0000 0.5000 0.2439; neighbours 1 Bi at 2.08 Å, 1 Pr at 2.19 Å, 2 Ba at 3.02 Å, 2 K at 3.02 Å
Volume 155.5 Å³ per formula unit, formation energy -2236 kJ/mol

### LiV2OF5
Space group Pc (No. 7), 18 atoms in the conventional cell
Cell: a = 5.369 Å, b = 5.002 Å, c = 7.460 Å, β = 95.67 °
Li ×2 at 0.0819 0.4869 0.2120; neighbours 4 F at 1.89–2.34 Å, 2 O at 1.98–2.37 Å
V ×2 at 0.0095 0.9844 0.9928; neighbours 1 O at 1.83 Å, 5 F at 1.90–2.07 Å
V ×2 at 0.4923 0.5175 0.9978; neighbours 1 O at 1.84 Å, 5 F at 1.95–2.03 Å
O ×2 at 0.1910 0.3110 0.4436; neighbours 2 V at 1.83 Å, 2 Li at 1.98–2.37 Å
F ×2 at 0.0041 0.1500 0.7471; neighbours 1 Li at 1.89 Å, 2 V at 2.01 Å
F ×2 at 0.6886 0.1723 0.4336; neighbours 2 V at 1.90–1.96 Å
F ×2 at 0.2934 0.2079 0.0742; neighbours 2 V at 1.94–2.00 Å, 1 Li at 2.13 Å
F ×2 at 0.8180 0.3199 0.0662; neighbours 1 Li at 1.89 Å, 2 V at 2.03–2.07 Å
F ×2 at 0.5014 0.3803 0.7533; neighbours 2 V at 1.95–1.97 Å, 1 Li at 2.34 Å
Volume 99.7 Å³ per formula unit, formation energy -2625 kJ/mol